Crystal structure (calculated, ±0.03 eV/atom)

Zn2BiWO6
Space group P2_1/c (No. 14), 20 atoms in the conventional cell
Cell: a = 5.408 Å, b = 5.452 Å, c = 9.569 Å, β = 122.44 °
Zn ×4 at 0.2165 0.4834 0.2440; neighbours 4 O at 1.95–2.05 Å
Bi ×2 at 0.0000 0.5000 0.5000; neighbours 6 O at 2.30–2.44 Å
W ×2 at 0.5000 0.5000 0.0000; neighbours 6 O at 1.91–2.05 Å
O ×4 at 0.4667 0.1888 0.0897; neighbours 1 Zn at 1.95 Å, 1 W at 1.95 Å, 1 Bi at 2.42 Å
O ×4 at 0.7548 0.3679 0.9385; neighbours 1 W at 1.91 Å, 1 Zn at 2.01 Å, 1 Bi at 2.30 Å
O ×4 at 0.1537 0.1298 0.2795; neighbours 2 Zn at 2.02–2.05 Å, 1 W at 2.05 Å, 1 Bi at 2.44 Å
Volume 119.1 Å³ per formula unit, formation energy −1.654 eV/atom


Crystal structures (±3 kJ/mol per atom)

### YBi12O20
Space group P1 (No. 1), 33 atoms in the conventional cell
Cell: a = 8.769 Å, b = 8.788 Å, c = 8.842 Å, α = 108.54 °, β = 109.57 °, γ = 109.55 °
Y ×1 at 0.0093 0.9774 0.9822; neighbours 6 O at 2.18–2.58 Å
Bi ×1 at 0.5046 0.3408 0.1975; neighbours 5 O at 2.05–2.58 Å
Bi ×1 at 0.3159 0.8107 0.1326; neighbours 5 O at 2.04–2.32 Å
Bi ×1 at 0.6946 0.8343 0.5272; neighbours 5 O at 2.06–2.81 Å
Bi ×1 at 0.1803 0.8440 0.6600; neighbours 5 O at 2.07–2.87 Å
Bi ×1 at 0.1668 0.4687 0.3039; neighbours 5 O at 2.07–2.84 Å
Bi ×1 at 0.8573 0.6855 0.1659; neighbours 5 O at 2.06–2.67 Å
Bi ×1 at 0.1500 0.3097 0.8186; neighbours 5 O at 2.06–2.63 Å
Bi ×1 at 0.8126 0.1254 0.2831; neighbours 4 O at 2.06–2.48 Å
Bi ×1 at 0.8305 0.4878 0.6674; neighbours 5 O at 2.08–2.75 Å
Bi ×1 at 0.6820 0.1738 0.8631; neighbours 5 O at 2.05–2.60 Å
Bi ×1 at 0.3375 0.1852 0.4994; neighbours 5 O at 2.06–2.78 Å
Bi ×1 at 0.5072 0.6907 0.8246; neighbours 5 O at 2.05–2.73 Å
O ×1 at 0.3593 0.3661 0.3617; neighbours 3 Bi at 2.16–2.29 Å
O ×1 at 0.3343 0.6080 0.2211; neighbours 3 Bi at 2.07–2.81 Å
O ×1 at 0.7372 0.7608 0.7488; neighbours 1 Y at 2.18 Å, 3 Bi at 2.21–2.75 Å
O ×1 at 0.7399 0.6280 0.3948; neighbours 3 Bi at 2.06–2.67 Å
O ×1 at 0.7652 0.3809 0.1135; neighbours 3 Bi at 2.05–2.58 Å
O ×1 at 0.0080 0.2355 0.0224; neighbours 1 Y at 2.19 Å, 3 Bi at 2.20–2.63 Å
O ×1 at 0.2875 0.0132 0.0424; neighbours 1 Y at 2.20 Å, 3 Bi at 2.22–2.87 Å
O ×1 at 0.6250 0.8834 0.2493; neighbours 3 Bi at 2.06–2.54 Å
O ×1 at 0.9998 0.0000 0.6962; neighbours 3 Bi at 2.20–2.45 Å, 1 Y at 2.57 Å
O ×1 at 0.8893 0.2683 0.6660; neighbours 2 Bi at 2.06–2.15 Å
O ×1 at 0.6325 0.2637 0.3764; neighbours 3 Bi at 2.05–2.48 Å
O ×1 at 0.3765 0.7392 0.6195; neighbours 3 Bi at 2.05–2.50 Å
O ×1 at 0.1118 0.7799 0.3834; neighbours 3 Bi at 2.06–2.84 Å
O ×1 at 0.0053 0.6929 0.0092; neighbours 3 Bi at 2.19–2.51 Å, 1 Y at 2.58 Å
O ×1 at 0.6301 0.9949 0.9903; neighbours 3 Bi at 2.17–2.23 Å
O ×1 at 0.3787 0.1087 0.7482; neighbours 3 Bi at 2.07–2.45 Å
O ×1 at 0.9707 0.9895 0.2186; neighbours 1 Y at 2.20 Å, 3 Bi at 2.21–2.78 Å
O ×1 at 0.2259 0.3323 0.6089; neighbours 3 Bi at 2.06–2.73 Å
O ×1 at 0.2535 0.6379 0.8768; neighbours 3 Bi at 2.04–2.53 Å
O ×1 at 0.6209 0.3828 0.7271; neighbours 3 Bi at 2.08–2.60 Å
Volume 529.3 Å³ per formula unit, formation energy -4242 kJ/mol

---

### Y2Bi2O7
Space group Cm (No. 8), 22 atoms in the conventional cell
Cell: a = 7.342 Å, b = 8.070 Å, c = 5.273 Å, β = 96.67 °
Y ×4 at 0.5064 0.2367 0.9618; neighbours 7 O at 2.20–2.47 Å
Bi ×2 at 0.2417 0.0000 0.4870; neighbours 7 O at 2.09–2.87 Å
Bi ×2 at 0.7293 0.0000 0.4635; neighbours 7 O at 2.03–2.83 Å
O ×4 at 0.2368 0.8005 0.7400; neighbours 2 Bi at 2.09–2.83 Å, 2 Y at 2.20–2.23 Å
O ×2 at 0.4825 0.0000 0.2111; neighbours 2 Bi at 2.12–2.42 Å, 2 Y at 2.34 Å
O ×2 at 0.9401 0.0000 0.7490; neighbours 2 Bi at 2.03–2.74 Å, 2 Y at 2.43 Å
O ×2 at 0.5262 0.0000 0.7076; neighbours 2 Bi at 2.08–2.27 Å, 2 Y at 2.35 Å
O ×4 at 0.7970 0.1904 0.2394; neighbours 2 Bi at 2.03–2.87 Å, 2 Y at 2.32–2.47 Å
Volume 155.2 Å³ per formula unit, formation energy -2480 kJ/mol

---

### Y2BiO2
Space group I4/mmm (No. 139), 10 atoms in the conventional cell
Cell: a = 3.858 Å, c = 13.194 Å
Y ×4 at 0.5000 0.5000 0.1672; neighbours 4 O at 2.22 Å
Bi ×2 at 0.5000 0.5000 0.5000
O ×4 at 0.0000 0.5000 0.2500; neighbours 4 Y at 2.22 Å
Volume 98.2 Å³ per formula unit, formation energy -1457 kJ/mol
Same arrangement of atoms: Nd2BiO2, Gd2BiO2

---

### YBiO12
Space group P1 (No. 1), 28 atoms in the conventional cell
Cell: a = 7.699 Å, b = 8.096 Å, c = 8.441 Å, α = 72.07 °, β = 64.51 °, γ = 66.56 °
Y ×1 at 0.0243 0.1817 0.8660; neighbours 10 O at 2.19–2.82 Å
Y ×1 at 0.6319 0.7925 0.8193; neighbours 11 O at 2.30–2.95 Å
Bi ×1 at 0.4967 0.3121 0.7324; neighbours 5 O at 2.11–2.51 Å
Bi ×1 at 0.0988 0.0723 0.2685; neighbours 4 O at 1.96–2.70 Å
O ×1 at 0.5178 0.3406 0.2380; neighbours 1 O at 1.20 Å
O ×1 at 0.5009 0.5929 0.7965; neighbours 1 O at 1.33 Å, 1 Y at 2.31 Å, 1 Bi at 2.51 Å
O ×1 at 0.1854 0.6418 0.4243; neighbours 1 O at 1.21 Å
O ×1 at 0.5890 0.8436 0.5370; neighbours 1 O at 1.30 Å, 1 Y at 2.43 Å
O ×1 at 0.3477 0.7125 0.8952; neighbours 1 O at 1.33 Å, 1 Y at 2.30 Å
O ×1 at 0.6757 0.9693 0.4485; neighbours 2 O at 1.30–1.42 Å, 1 Y at 2.95 Å
O ×1 at 0.9248 0.5252 0.7653; neighbours 1 O at 1.34 Å, 2 Y at 2.41–2.54 Å
O ×1 at 0.2542 0.3950 0.9646; neighbours 1 O at 1.44 Å, 1 Bi at 2.11 Å
O ×1 at 0.9796 0.0196 0.1332; neighbours 1 Bi at 1.96 Å, 1 Y at 2.19 Å
O ×1 at 0.4246 0.9067 0.0838; neighbours 1 O at 1.33 Å, 1 Y at 2.33 Å, 1 Bi at 2.40 Å
O ×1 at 0.3830 0.0781 0.7976; neighbours 1 O at 1.52 Å, 1 Bi at 2.22 Å, 2 Y at 2.36–2.40 Å
O ×1 at 0.8086 0.9642 0.8774; neighbours 1 O at 1.34 Å, 2 Y at 2.55–2.82 Å
O ×1 at 0.9221 0.6287 0.2410; neighbours 1 O at 1.21 Å
O ×1 at 0.8457 0.5135 0.3415; neighbours 1 O at 1.21 Å
O ×1 at 0.7878 0.4759 0.9199; neighbours 1 O at 1.34 Å, 2 Y at 2.39–2.41 Å
O ×1 at 0.0351 0.0273 0.6637; neighbours 1 O at 1.33 Å, 1 Y at 2.37 Å
O ×1 at 0.7841 0.9819 0.5418; neighbours 1 O at 1.42 Å, 1 Y at 2.46 Å, 1 Bi at 2.70 Å
O ×1 at 0.9454 0.2047 0.6231; neighbours 1 O at 1.33 Å, 1 Y at 2.31 Å
O ×1 at 0.5506 0.7537 0.1382; neighbours 1 O at 1.33 Å, 1 Y at 2.43 Å
O ×1 at 0.7005 0.1363 0.9067; neighbours 1 O at 1.34 Å, 1 Bi at 2.36 Å, 1 Y at 2.53 Å
O ×1 at 0.1135 0.2918 0.0399; neighbours 1 O at 1.44 Å, 1 Bi at 2.18 Å, 1 Y at 2.36 Å
O ×1 at 0.3889 0.2727 0.2747; neighbours 1 O at 1.20 Å
O ×1 at 0.2659 0.6523 0.5143; neighbours 1 O at 1.21 Å
O ×1 at 0.3173 0.2132 0.6477; neighbours 1 O at 1.52 Å, 1 Y at 2.27 Å, 1 Bi at 2.27 Å
Volume 214.9 Å³ per formula unit, formation energy -845 kJ/mol

---

### ZnBiO3
Space group R3m (No. 160), 15 atoms in the conventional cell
Cell: a = 5.596 Å, c = 7.085 Å
Zn ×3 at 0.0000 0.0000 0.4958; neighbours 6 O at 1.96–2.07 Å
Bi ×3 at 0.0000 0.0000 0.9177; neighbours 9 O at 2.18–2.91 Å
O ×9 at 0.1773 0.8227 0.3620; neighbours 2 Zn at 1.96–2.07 Å, 3 Bi at 2.18–2.91 Å
Volume 64.0 Å³ per formula unit, formation energy -474 kJ/mol
Same arrangement of atoms: PbZrO3, FeBiO3, CuBiO3, AlBiO3

---

### ZnBi2O4
Space group C2/m (No. 12), 14 atoms in the conventional cell
Cell: a = 10.240 Å, b = 3.380 Å, c = 6.656 Å, β = 116.10 °
Zn ×2 at 0.5000 0.5000 0.5000; neighbours 6 O at 2.02–2.23 Å
Bi ×4 at 0.7980 0.0000 0.7739; neighbours 6 O at 2.12–2.68 Å
O ×4 at 0.3289 0.5000 0.1950; neighbours 1 Zn at 2.02 Å, 3 Bi at 2.20–2.68 Å
O ×4 at 0.3757 0.0000 0.5527; neighbours 3 Bi at 2.12–2.59 Å, 2 Zn at 2.23 Å
Volume 103.4 Å³ per formula unit, formation energy -886 kJ/mol